## Relaxed crystal structure (calculated, ±0.03 eV per atom)

Y2Fe3Si3O12
Space group Ia-3d (No. 230), 160 atoms in the conventional cell
Cell: a = 12.143 Å
Y ×16; neighbours 6 O at 2.20 Å
Fe ×24; neighbours 8 O at 2.34–2.40 Å
Si ×24; neighbours 4 O at 1.64 Å
O ×96; neighbours 1 Si at 1.64 Å, 1 Y at 2.20 Å, 2 Fe at 2.34–2.40 Å
Volume 223.8 Å³ per formula unit, formation energy -55.31 eV per formula unit

## Relaxed crystal structures (±0.7 kcal/mol per atom)

### ZnFeSi2O6
Space group C2/c (No. 15), 40 atoms in the conventional cell
Cell: a = 9.720 Å, b = 9.269 Å, c = 5.280 Å, β = 110.98 °
Zn ×4; neighbours 4 O at 1.92–2.03 Å
Fe ×4; neighbours 6 O at 2.03–2.28 Å
Si ×8; neighbours 4 O at 1.60–1.63 Å
O ×8; neighbours 2 Si at 1.63 Å
O ×8; neighbours 1 Si at 1.60 Å, 1 Zn at 1.92 Å, 1 Fe at 2.14 Å
O ×8; neighbours 1 Si at 1.63 Å, 2 Fe at 2.03–2.28 Å, 1 Zn at 2.03 Å
Volume 111.1 Å³ per formula unit, formation energy -593 kcal/mol

---

### ZnFeSi4O10
Space group P4/ncc (No. 130), 64 atoms in the conventional cell
Cell: a = 7.197 Å, c = 14.735 Å
Zn ×4; neighbours 4 O at 2.07 Å
Fe ×4; neighbours 4 O at 2.04 Å
Si ×16; neighbours 4 O at 1.60 Å
O ×16; neighbours 1 Si at 1.60 Å, 1 Fe at 2.04 Å, 1 Zn at 2.07 Å
O ×16; neighbours 2 Si at 1.61 Å
O ×8; neighbours 2 Si at 1.60 Å
Volume 190.8 Å³ per formula unit, formation energy -1015 kcal/mol